Crystal structures (calculated, machine-learned potential, ±3 kJ/mol per atom)

### Li7OsO6
Space group P1 (No. 1), 14 atoms in the conventional cell
Cell: a = 5.264 Å, b = 5.352 Å, c = 5.746 Å, α = 90.94 °, β = 115.86 °, γ = 119.45 °
Li ×1 at 0.3821 0.8573 0.6210; neighbours 4 O at 1.87–2.00 Å
Li ×1 at 0.7394 0.3589 0.0441; neighbours 5 O at 2.00–2.35 Å
Li ×1 at 0.8482 0.7595 0.3465; neighbours 4 O at 1.86–1.96 Å
Li ×1 at 0.1524 0.2579 0.6266; neighbours 4 O at 1.84–2.04 Å
Li ×1 at 0.2931 0.6380 0.9942; neighbours 6 O at 2.05–2.41 Å
Li ×1 at 0.5971 0.1029 0.3603; neighbours 4 O at 1.82–1.98 Å
Li ×1 at 0.6995 0.5041 0.6173; neighbours 4 O at 1.85–1.98 Å
Os ×1 at 0.0039 0.0101 0.0021; neighbours 6 O at 1.96–2.02 Å
O ×1 at 0.1506 0.7826 0.2291; neighbours 5 Li at 1.87–2.10 Å, 1 Os at 1.97 Å
O ×1 at 0.5489 0.6352 0.7962; neighbours 5 Li at 1.84–2.35 Å, 1 Os at 1.97 Å
O ×1 at 0.1164 0.9014 0.7429; neighbours 5 Li at 1.92–2.26 Å, 1 Os at 2.00 Å
O ×1 at 0.8563 0.0899 0.2370; neighbours 5 Li at 1.82–2.41 Å, 1 Os at 1.96 Å
O ×1 at 0.4680 0.3700 0.2230; neighbours 5 Li at 1.86–2.22 Å, 1 Os at 1.97 Å
O ×1 at 0.8421 0.2330 0.7606; neighbours 6 Li at 1.98–2.12 Å, 1 Os at 2.02 Å
Volume 121.2 Å³ per formula unit, formation energy −2570 kJ/mol

---

### Li5OsO6
Space group P3_112 (No. 151), 36 atoms in the conventional cell
Cell: a = 4.998 Å, c = 13.999 Å
Li ×3 at 0.8854 0.4427 0.0000; neighbours 6 O at 2.04–2.07 Å
Li ×3 at 0.2228 0.1114 0.5000; neighbours 6 O at 2.02–2.20 Å
Li ×3 at 0.8606 0.4303 0.5000; neighbours 6 O at 2.04–2.12 Å
Li ×3 at 0.2234 0.1117 0.0000; neighbours 6 O at 2.04 Å
Li ×3 at 0.5822 0.7911 0.5000; neighbours 6 O at 2.04–2.12 Å
Os ×3 at 0.5537 0.7769 0.0000; neighbours 6 O at 1.86–1.90 Å
O ×6 at 0.5570 0.0875 0.9211; neighbours 1 Os at 1.90 Å, 5 Li at 2.02–2.08 Å
O ×6 at 0.2512 0.7798 0.0771; neighbours 1 Os at 1.86 Å, 5 Li at 2.04–2.20 Å
O ×6 at 0.8644 0.7785 0.9221; neighbours 1 Os at 1.89 Å, 5 Li at 2.03–2.10 Å
Volume 100.9 Å³ per formula unit, formation energy −2099 kJ/mol


Crystal structures (±0.03 eV/atom)

LiPr2OsO6
Space group P2_1/c (No. 14), 20 atoms in the conventional cell
Cell: a = 5.427 Å, b = 5.729 Å, c = 9.379 Å, β = 124.91 °
Li ×2 at 0.5000 0.0000 0.5000; neighbours 6 O at 2.03–2.14 Å
Pr ×4 at 0.2652 0.4342 0.2509; neighbours 9 O at 2.35–3.19 Å
Os ×2 at 0.0000 0.0000 0.0000; neighbours 6 O at 1.96 Å
O ×4 at 0.7666 0.2890 0.9497; neighbours 1 Os at 1.97 Å, 1 Li at 2.13 Å, 3 Pr at 2.39–2.69 Å
O ×4 at 0.1524 0.0294 0.2455; neighbours 1 Os at 1.96 Å, 1 Li at 2.03 Å, 3 Pr at 2.35–3.19 Å
O ×4 at 0.3420 0.3128 0.5464; neighbours 1 Os at 1.97 Å, 1 Li at 2.14 Å, 3 Pr at 2.37–2.65 Å
Volume 119.6 Å³ per formula unit, formation energy -2.690 eV/atom

Rb2LiOs2O6
Space group R-3 (No. 148), 33 atoms in the conventional cell
Cell: a = 5.558 Å, c = 16.400 Å
Rb ×6 at 0.3333 0.6667 0.7874; neighbours 9 O at 2.65–3.15 Å
Li ×3 at 0.6667 0.3333 0.8333; neighbours 6 O at 2.23 Å
Os ×6 at 0.3333 0.6667 0.9978; neighbours 6 O at 1.99–2.01 Å
O ×18 at 0.9922 0.5430 0.9288; neighbours 2 Os at 1.99–2.01 Å, 1 Li at 2.23 Å, 3 Rb at 2.65–3.15 Å
Volume 146.3 Å³ per formula unit, formation energy -1.310 eV/atom

Rb2LiOs2O6
Space group R3 (No. 146), 33 atoms in the conventional cell
Cell: a = 5.532 Å, c = 19.238 Å
Rb ×3 at 0.6667 0.3333 0.2699; neighbours 9 O at 2.56–3.11 Å
Rb ×3 at 0.0000 0.0000 0.1401; neighbours 9 O at 2.80–3.75 Å
Li ×3 at 0.6667 0.3333 0.1067; neighbours 3 O at 1.96 Å
Os ×3 at 0.3333 0.6667 0.3211; neighbours 6 O at 1.96–2.03 Å
Os ×3 at 0.0000 0.0000 0.3276; neighbours 6 O at 1.97–2.06 Å
O ×9 at 0.9868 0.5950 0.0503; neighbours 1 Li at 1.96 Å, 2 Os at 2.03–2.06 Å, 3 Rb at 2.80–3.75 Å
O ×9 at 0.6745 0.7990 0.2657; neighbours 2 Os at 1.96 Å, 3 Rb at 2.56–2.98 Å
Volume 170.0 Å³ per formula unit, formation energy -1.169 eV/atom

Rb2LiOs2O6
Space group R-3 (No. 148), 33 atoms in the conventional cell
Cell: a = 5.327 Å, c = 19.201 Å
Rb ×6 at 0.0000 0.0000 0.1563; neighbours 6 O at 2.74–2.91 Å
Li ×3 at 0.6667 0.3333 0.3333; neighbours 6 O at 2.17 Å
Os ×6 at 0.3333 0.6667 0.0017; neighbours 6 O at 2.00 Å
O ×18 at 0.6701 0.9770 0.2794; neighbours 2 Os at 2.00 Å, 1 Li at 2.17 Å, 2 Rb at 2.74–2.91 Å
Volume 157.3 Å³ per formula unit, formation energy -1.360 eV/atom

LiSm2OsO6
Space group P2_1/c (No. 14), 20 atoms in the conventional cell
Cell: a = 5.343 Å, b = 5.739 Å, c = 9.233 Å, β = 124.64 °
Li ×2 at 0.5000 0.0000 0.5000; neighbours 6 O at 2.03–2.14 Å
Sm ×4 at 0.2692 0.0743 0.7512; neighbours 9 O at 2.29–3.20 Å
Os ×2 at 0.0000 0.5000 0.5000; neighbours 6 O at 1.96 Å
O ×4 at 0.7675 0.2922 0.9438; neighbours 1 Os at 1.97 Å, 1 Li at 2.14 Å, 3 Sm at 2.34–2.68 Å
O ×4 at 0.1408 0.0364 0.2462; neighbours 1 Os at 1.96 Å, 1 Li at 2.03 Å, 3 Sm at 2.29–3.20 Å
O ×4 at 0.3524 0.3174 0.5505; neighbours 1 Os at 1.97 Å, 1 Li at 2.14 Å, 3 Sm at 2.33–2.61 Å
Volume 116.5 Å³ per formula unit, formation energy -2.688 eV/atom

LiSr2OsO6
Space group Fm-3m (No. 225), 40 atoms in the conventional cell
Cell: a = 7.782 Å
Sr ×8 at 0.7500 0.2500 0.2500; neighbours 12 O at 2.75 Å
Li ×4 at 0.0000 0.0000 0.0000; neighbours 6 O at 2.02 Å
Os ×4 at 0.5000 0.5000 0.5000; neighbours 6 O at 1.87 Å
O ×24 at 0.7406 0.0000 0.0000; neighbours 1 Os at 1.87 Å, 1 Li at 2.02 Å, 4 Sr at 2.75 Å
Volume 117.8 Å³ per formula unit, formation energy -2.192 eV/atom